# Relaxed crystal structures (calculated, from a machine-learned potential, ±0.07 eV/atom)

Mg149Ac
Space group P-6m2 (No. 187), 150 atoms in the conventional cell
Cell: a = 15.952 Å, c = 15.583 Å
Ac ×1; neighbours 18 Mg at 3.34–4.43 Å
Mg ×3; neighbours 12 Mg at 3.16–3.19 Å
Mg ×3; neighbours 12 Mg at 3.16–3.21 Å
Mg ×6; neighbours 11 Mg at 3.07–3.45 Å, 1 Ac at 3.34 Å
Mg ×6; neighbours 12 Mg at 3.07–3.21 Å
Mg ×3; neighbours 12 Mg at 3.12–3.21 Å
Mg ×3; neighbours 12 Mg at 3.13–3.21 Å
Mg ×6; neighbours 12 Mg at 3.14–3.25 Å, 1 Ac at 4.43 Å
Mg ×2; neighbours 12 Mg at 3.18–3.21 Å
Mg ×12; neighbours 12 Mg at 3.17–3.23 Å
Mg ×6; neighbours 12 Mg at 3.16–3.19 Å
Mg ×6; neighbours 12 Mg at 3.14–3.21 Å
Mg ×12; neighbours 12 Mg at 3.14–3.23 Å
Mg ×6; neighbours 11 Mg at 3.09–3.37 Å, 1 Ac at 3.34 Å
Mg ×6; neighbours 12 Mg at 3.17–3.25 Å
Mg ×6; neighbours 12 Mg at 3.18 Å
Mg ×6; neighbours 12 Mg at 3.17–3.19 Å
Mg ×12; neighbours 12 Mg at 3.16–3.20 Å
Mg ×6; neighbours 12 Mg at 3.17–3.20 Å
Mg ×2; neighbours 12 Mg at 3.17–3.21 Å
Mg ×12; neighbours 12 Mg at 3.09–3.22 Å
Mg ×3; neighbours 12 Mg at 3.17–3.20 Å
Mg ×3; neighbours 12 Mg at 3.16–3.20 Å
Mg ×6; neighbours 12 Mg at 3.17–3.20 Å
Mg ×1; neighbours 12 Mg at 3.18 Å
Mg ×6; neighbours 12 Mg at 3.16–3.20 Å
Mg ×3; neighbours 12 Mg at 3.17–3.20 Å
Mg ×3; neighbours 12 Mg at 3.17–3.19 Å
Volume 3434.2 Å³ per formula unit, formation energy 0.004 eV/atom
Same arrangement of atoms: BaMg149

---

Mg3Ac
Space group P6_3/mmc (No. 194), 8 atoms in the conventional cell
Cell: a = 7.122 Å, c = 5.282 Å
Ac ×2; neighbours 12 Mg at 3.45–3.56 Å, 8 Ac at 4.89–5.28 Å
Mg ×6; neighbours 6 Mg at 3.25–3.27 Å, 4 Ac at 3.45–3.56 Å
Volume 116.0 Å³ per formula unit, formation energy -0.063 eV/atom
Same arrangement of atoms: PuAl3

* * *

# Relaxed crystal structures (±1.5 kcal/mol per atom)

### MgAc2
Space group Cmcm (No. 63), 12 atoms in the conventional cell
Cell: a = 4.076 Å, b = 18.450 Å, c = 5.986 Å
Ac ×4 at 0.5000 0.7739 0.2500; neighbours 2 Mg at 3.52 Å, 10 Ac at 3.73–4.08 Å
Ac ×4 at 0.0000 0.5837 0.2500; neighbours 6 Mg at 3.50–3.63 Å, 8 Ac at 3.98–4.30 Å
Mg ×4 at 0.0000 0.9296 0.2500; neighbours 8 Ac at 3.50–3.63 Å
Volume 112.5 Å³ per formula unit, formation energy -3 kcal/mol

### MgAc
Space group Pm-3m (No. 221), 2 atoms in the conventional cell
Cell: a = 4.079 Å
Ac ×1 at 0.5000 0.5000 0.5000; neighbours 8 Mg at 3.53 Å, 6 Ac at 4.08 Å
Mg ×1 at 0.0000 0.0000 0.0000; neighbours 8 Ac at 3.53 Å
Volume 67.9 Å³ per formula unit, formation energy -5 kcal/mol
Same arrangement of atoms: LuHg, YTl, DyHg, NdIn

### Mg2AcNd
Space group Fm-3m (No. 225), 16 atoms in the conventional cell
Cell: a = 7.937 Å
Ac ×4 at 0.0000 0.0000 0.0000; neighbours 8 Mg at 3.44 Å, 6 Nd at 3.97 Å
Nd ×4 at 0.0000 0.0000 0.5000; neighbours 8 Mg at 3.44 Å, 6 Ac at 3.97 Å
Mg ×8 at 0.2500 0.2500 0.7500; neighbours 4 Ac at 3.44 Å, 4 Nd at 3.44 Å
Volume 125.0 Å³ per formula unit, formation energy -8 kcal/mol
Same arrangement of atoms: DyTmCd2, PmAu2Bi, CaTmPt2, YbCeAu2

### MgAcO3
Space group Pm-3m (No. 221), 5 atoms in the conventional cell
Cell: a = 3.963 Å
Ac ×1 at 0.5000 0.5000 0.5000; neighbours 12 O at 2.80 Å
Mg ×1 at 0.0000 0.0000 0.0000; neighbours 6 O at 1.98 Å
O ×3 at 0.0000 0.0000 0.5000; neighbours 2 Mg at 1.98 Å, 4 Ac at 2.80 Å
Volume 62.2 Å³ per formula unit, formation energy -328 kcal/mol
Same arrangement of atoms: Ca3GeN, PbRuO3, KAuCl3, SmPuO3

### MgAc2Pb
Space group Fm-3m (No. 225), 16 atoms in the conventional cell
Cell: a = 8.157 Å
Ac ×8 at 0.7500 0.2500 0.2500; neighbours 4 Mg at 3.53 Å, 4 Pb at 3.53 Å, 6 Ac at 4.08 Å
Mg ×4 at 0.0000 0.0000 0.5000; neighbours 8 Ac at 3.53 Å
Pb ×4 at 0.5000 0.0000 0.5000; neighbours 8 Ac at 3.53 Å
Volume 135.7 Å³ per formula unit, formation energy -33 kcal/mol
Same arrangement of atoms: BeRh2Ge, MgDy2Tl, BeIr2Si, BeTc2Si

### Mg2AcPr
Space group Fm-3m (No. 225), 16 atoms in the conventional cell
Cell: a = 7.948 Å
Ac ×4 at 0.5000 0.0000 0.0000; neighbours 8 Mg at 3.44 Å, 6 Pr at 3.97 Å
Pr ×4 at 0.5000 0.5000 0.0000; neighbours 8 Mg at 3.44 Å, 6 Ac at 3.97 Å
Mg ×8 at 0.2500 0.7500 0.7500; neighbours 4 Pr at 3.44 Å, 4 Ac at 3.44 Å
Volume 125.5 Å³ per formula unit, formation energy -9 kcal/mol
Same arrangement of atoms: Li2LuIn, CaEuIn2, Li2ScIn, NdTmTl2

### MgAc2Sn
Space group Fm-3m (No. 225), 16 atoms in the conventional cell
Cell: a = 8.086 Å
Ac ×8 at 0.7500 0.2500 0.2500; neighbours 4 Sn at 3.50 Å, 4 Mg at 3.50 Å, 6 Ac at 4.04 Å
Mg ×4 at 0.0000 0.5000 0.0000; neighbours 8 Ac at 3.50 Å
Sn ×4 at 0.5000 0.5000 0.0000; neighbours 8 Ac at 3.50 Å
Volume 132.2 Å³ per formula unit, formation energy -38 kcal/mol
Same arrangement of atoms: MgPm2Si, Dy2IrZn, Y2AgGa, Pr2AgZn

### MgAcTl2
Space group Fm-3m (No. 225), 16 atoms in the conventional cell
Cell: a = 7.695 Å
Ac ×4 at 0.0000 0.5000 0.0000; neighbours 8 Tl at 3.33 Å, 6 Mg at 3.85 Å
Mg ×4 at 0.0000 0.0000 0.0000; neighbours 8 Tl at 3.33 Å, 6 Ac at 3.85 Å
Tl ×8 at 0.7500 0.7500 0.2500; neighbours 4 Mg at 3.33 Å, 4 Ac at 3.33 Å
Volume 113.9 Å³ per formula unit, formation energy -34 kcal/mol
Same arrangement of atoms: CaAu2Pb, SrAcZn2, CeErIn2, YbSmAu2